Relaxed crystal structure (computed, ±1.2 kcal/mol per atom)

### Rb3Yb
Space group I4/mmm (No. 139), 8 atoms in the conventional cell
Cell: a = 7.351 Å, c = 10.754 Å
Rb ×4 at 0.0000 0.5000 0.2500; neighbours 10 Rb at 4.55–5.38 Å, 4 Yb at 4.55 Å
Rb ×2 at 0.0000 0.0000 0.5000; neighbours 8 Rb at 4.55 Å
Yb ×2 at 0.5000 0.5000 0.5000; neighbours 8 Rb at 4.55 Å
Volume 290.5 Å³ per formula unit, formation energy 14 kcal/mol

Crystal structures of RbYb3 (±3 kJ/mol)

a) Pm-3m, 199.5 Å³ per formula unit, relative energy 1.7 kJ/mol; a = 5.844 Å
   Rb (0.500, 0.500, 0.500): 12 Yb at 4.13 Å
   Yb (0.500, 0.000, 0.000): 4 Rb at 4.13 Å, 8 Yb at 4.13 Å

b) Fm-3m, 196.3 Å³ per formula unit, relative energy 3.8 kJ/mol; a = 9.226 Å
   Rb (0.000, 0.500, 0.500): 14 Yb at 4.00–4.61 Å
   Yb (0.250, 0.750, 0.750): 10 Yb at 4.00–4.61 Å, 4 Rb at 4.00 Å
   Yb (0.500, 0.000, 0.000): 8 Yb at 4.00 Å, 6 Rb at 4.61 Å

c) I4/mmm, 198.3 Å³ per formula unit, relative energy 0.0 kJ/mol; a = 5.866 Å, c = 11.525 Å
   Rb (0.000, 0.000, 0.000): 12 Yb at 4.11–4.15 Å
   Yb (0.500, 0.000, 0.750): 4 Rb at 4.11 Å, 8 Yb at 4.11–4.15 Å
   Yb (0.000, 0.000, 0.500): 8 Yb at 4.11 Å, 4 Rb at 4.15 Å

Relaxed crystal structures (±0.05 eV/atom)

RbZnYbSe3
Space group Cmcm (No. 63), 24 atoms in the conventional cell
Cell: a = 4.066 Å, b = 14.994 Å, c = 10.742 Å
Rb ×4 at 0.0000 0.2440 0.7500; neighbours 8 Se at 3.42–3.76 Å
Yb ×4 at 0.0000 0.5000 0.5000; neighbours 6 Se at 2.82–2.83 Å
Zn ×4 at 0.5000 0.4606 0.7500; neighbours 4 Se at 2.43–2.53 Å
Se ×8 at 0.5000 0.3766 0.5569; neighbours 1 Zn at 2.43 Å, 2 Yb at 2.82 Å, 3 Rb at 3.52–3.76 Å
Se ×4 at 0.5000 0.0605 0.7500; neighbours 2 Zn at 2.53 Å, 2 Yb at 2.83 Å, 2 Rb at 3.42 Å
Volume 163.7 Å³ per formula unit, formation energy -1.529 eV/atom

Na3GaP6N6O24
Space group P1 (No. 1), 40 atoms in the conventional cell
Cell: a = 6.377 Å, b = 8.935 Å, c = 10.712 Å, α = 100.60 °, β = 107.24 °, γ = 104.16 °
Na ×1 at 0.5967 0.7312 0.3917; neighbours 6 O at 2.30–2.81 Å
Na ×1 at 0.4001 0.2660 0.6088; neighbours 6 O at 2.27–2.81 Å
Na ×1 at 0.0491 0.5270 0.4984; neighbours 6 O at 2.43–2.68 Å
Ga ×1 at 0.9995 0.0002 0.9998; neighbours 6 O at 1.91–1.98 Å
P ×1 at 0.3053 0.3802 0.0933; neighbours 2 O at 1.45–1.49 Å, 2 N at 1.72–1.86 Å
P ×1 at 0.6968 0.6202 0.9086; neighbours 2 O at 1.45–1.49 Å, 2 N at 1.72–1.86 Å
P ×1 at 0.4273 0.0135 0.2417; neighbours 2 O at 1.45–1.48 Å, 1 N at 1.61 Å
P ×1 at 0.5675 0.9831 0.7569; neighbours 2 O at 1.45–1.48 Å, 1 N at 1.61 Å
P ×1 at 0.8549 0.7806 0.7117; neighbours 2 O at 1.46–1.50 Å, 2 N at 1.71–1.74 Å
P ×1 at 0.1422 0.2171 0.2882; neighbours 2 O at 1.46–1.50 Å, 2 N at 1.70–1.74 Å
N ×1 at 0.3914 0.1686 0.3244; neighbours 1 O at 1.38 Å, 2 P at 1.61–1.70 Å
N ×1 at 0.6030 0.8269 0.6755; neighbours 1 O at 1.39 Å, 2 P at 1.61–1.71 Å
N ×1 at 0.2164 0.3855 0.2307; neighbours 1 O at 1.29 Å, 2 P at 1.72–1.74 Å
N ×1 at 0.7836 0.6136 0.7705; neighbours 1 O at 1.29 Å, 2 P at 1.72 Å
N ×1 at 0.6111 0.4021 0.1911; neighbours 2 O at 1.21–1.24 Å, 1 P at 1.86 Å
N ×1 at 0.3907 0.5977 0.8112; neighbours 2 O at 1.21–1.24 Å, 1 P at 1.86 Å
O ×1 at 0.8983 0.7309 0.5863; neighbours 1 P at 1.46 Å, 2 Na at 2.38–2.43 Å
O ×1 at 0.0995 0.2690 0.4134; neighbours 1 P at 1.46 Å, 2 Na at 2.39–2.45 Å
O ×1 at 0.0290 0.9145 0.8313; neighbours 1 P at 1.50 Å, 1 Ga at 1.91 Å
O ×1 at 0.9666 0.0855 0.1672; neighbours 1 P at 1.50 Å, 1 Ga at 1.91 Å
O ×1 at 0.6085 0.9532 0.3092; neighbours 1 P at 1.45 Å, 1 Na at 2.31 Å
O ×1 at 0.3835 0.0406 0.6888; neighbours 1 P at 1.45 Å, 1 Na at 2.32 Å
O ×1 at 0.2666 0.9413 0.0991; neighbours 1 P at 1.48 Å, 1 Ga at 1.97 Å
O ×1 at 0.7308 0.0578 0.8984; neighbours 1 P at 1.48 Å, 1 Ga at 1.98 Å
O ×1 at 0.3046 0.5212 0.0450; neighbours 1 P at 1.45 Å
O ×1 at 0.6990 0.4802 0.9581; neighbours 1 P at 1.45 Å
O ×1 at 0.2088 0.2092 0.0116; neighbours 1 P at 1.49 Å, 1 Ga at 1.97 Å
O ×1 at 0.7914 0.7917 0.9892; neighbours 1 P at 1.49 Å, 1 Ga at 1.97 Å
O ×1 at 0.5626 0.2626 0.4466; neighbours 1 N at 1.38 Å, 1 Na at 2.27 Å
O ×1 at 0.4298 0.7299 0.5543; neighbours 1 N at 1.39 Å, 2 Na at 2.30–2.48 Å
O ×1 at 0.0413 0.8794 0.3940; neighbours 1 O at 1.21 Å, 1 Na at 2.81 Å
O ×1 at 0.9520 0.1223 0.6035; neighbours 1 O at 1.21 Å, 1 Na at 2.81 Å
O ×1 at 0.7203 0.5286 0.2827; neighbours 1 N at 1.24 Å, 2 Na at 2.39–2.63 Å
O ×1 at 0.2822 0.4719 0.7189; neighbours 1 N at 1.24 Å, 2 Na at 2.40–2.59 Å
O ×1 at 0.2302 0.5223 0.3025; neighbours 1 N at 1.29 Å, 2 Na at 2.40–2.68 Å
O ×1 at 0.7671 0.4762 0.6983; neighbours 1 N at 1.29 Å, 1 Na at 2.40 Å
O ×1 at 0.8960 0.1910 0.6897; neighbours 1 O at 1.21 Å
O ×1 at 0.0946 0.8072 0.3080; neighbours 1 O at 1.21 Å
O ×1 at 0.3123 0.7064 0.8337; neighbours 1 N at 1.21 Å
O ×1 at 0.6892 0.2937 0.1677; neighbours 1 N at 1.21 Å
Volume 543.1 Å³ per formula unit, formation energy -1.121 eV/atom

Na5Ga3SnSi3S3O24
Space group P1 (No. 1), 117 atoms in the conventional cell
Cell: a = 8.664 Å, b = 8.695 Å, c = 21.808 Å, α = 88.07 °, β = 89.71 °, γ = 60.46 °
Na: neighbours 6 to 10 O at 2.19–3.04 Å
Ga: neighbours 5 to 6 O at 1.79–2.20 Å
Si: neighbours 4 O at 1.59–1.67 Å
Sn: neighbours 6 O at 1.93–2.17 Å
S: neighbours 4 O at 1.43–1.51 Å
O: neighbours 0 to 1 S at 1.43–1.51 Å, 0 to 1 Ga at 1.79–2.20 Å, 0 to 3 Na at 2.19–3.04 Å, 0 to 1 Si at 1.59–1.67 Å, 0 to 1 Sn at 1.93–2.17 Å
Volume 476.1 Å³ per formula unit, formation energy -2.210 eV/atom

Mn6Ga2CN
Space group Pm (No. 6), 10 atoms in the conventional cell
Cell: a = 4.149 Å, b = 2.812 Å, c = 10.694 Å, β = 91.63 °
Mn ×1 at 0.2242 0.5000 0.0209; neighbours 2 C at 1.94 Å, 12 Mn at 2.62–2.91 Å
Mn ×1 at 0.2112 0.0000 0.5510; neighbours 2 N at 1.98 Å, 6 Ga at 2.68–2.80 Å, 4 Mn at 2.77–2.81 Å
Mn ×1 at 0.2364 0.5000 0.2664; neighbours 1 N at 1.99 Å, 7 Mn at 2.62–2.89 Å, 2 Ga at 2.71 Å
Mn ×1 at 0.7133 0.0000 0.8834; neighbours 2 C at 2.08 Å, 11 Mn at 2.69–2.91 Å, 2 Ga at 2.83 Å
Mn ×1 at 0.7318 0.0000 0.1353; neighbours 1 Ga at 2.66 Å, 11 Mn at 2.69–2.89 Å
Mn ×1 at 0.2060 0.5000 0.7741; neighbours 2 C at 1.91 Å, 2 Ga at 2.43–2.45 Å, 9 Mn at 2.64–2.81 Å
Ga ×1 at 0.7152 0.0000 0.3837; neighbours 2 N at 2.04 Å, 5 Mn at 2.66–2.79 Å
Ga ×1 at 0.6998 0.5000 0.6541; neighbours 8 Mn at 2.43–2.83 Å, 2 Ga at 2.81 Å
C ×1 at 0.2145 0.0000 0.8954; neighbours 6 Mn at 1.91–2.08 Å
N ×1 at 0.0477 0.5000 0.4357; neighbours 3 Mn at 1.98–1.99 Å, 2 Ga at 2.04 Å
Volume 124.7 Å³ per formula unit, formation energy 0.008 eV/atom

Ba5Eu5Fe10O26
Space group P1 (No. 1), 46 atoms in the conventional cell
Cell: a = 8.539 Å, b = 8.790 Å, c = 8.790 Å, α = 89.98 °, β = 78.14 °, γ = 65.65 °
Ba ×1 at 0.9973 0.6018 0.8029; neighbours 12 O at 2.74–3.08 Å
Ba ×1 at 0.0028 0.1955 0.5991; neighbours 12 O at 2.78–3.09 Å
Ba ×1 at 0.9948 0.8040 0.4000; neighbours 12 O at 2.72–3.10 Å
Ba ×1 at 0.0045 0.3982 0.1965; neighbours 12 O at 2.73–3.11 Å
Ba ×1 at 0.0005 0.0004 0.0008; neighbours 12 O at 2.76–3.08 Å
Eu ×1 at 0.4995 0.8145 0.8972; neighbours 9 O at 2.47–2.68 Å
Eu ×1 at 0.5001 0.3843 0.7054; neighbours 9 O at 2.45–2.61 Å
Eu ×1 at 0.4997 0.0057 0.5152; neighbours 9 O at 2.48–2.59 Å
Eu ×1 at 0.4997 0.6014 0.2991; neighbours 8 O at 2.43–2.45 Å
Eu ×1 at 0.5012 0.1935 0.0881; neighbours 9 O at 2.46–2.71 Å
Fe ×1 at 0.2536 0.7927 0.6493; neighbours 5 O at 1.91–1.99 Å
Fe ×1 at 0.2526 0.3994 0.4449; neighbours 5 O at 1.92–2.00 Å
Fe ×1 at 0.2685 0.9931 0.2512; neighbours 5 O at 1.96–2.04 Å
Fe ×1 at 0.2517 0.6038 0.0508; neighbours 5 O at 1.90–2.01 Å
Fe ×1 at 0.2558 0.1980 0.8491; neighbours 6 O at 1.85–2.06 Å
Fe ×1 at 0.7453 0.5963 0.5499; neighbours 5 O at 1.92–2.00 Å
Fe ×1 at 0.7489 0.2020 0.3462; neighbours 5 O at 1.90–2.00 Å
Fe ×1 at 0.7314 0.8079 0.1594; neighbours 5 O at 1.96–2.04 Å
Fe ×1 at 0.7470 0.4055 0.9502; neighbours 5 O at 1.91–2.01 Å
Fe ×1 at 0.7446 0.0012 0.7521; neighbours 6 O at 1.85–2.06 Å
O ×1 at 0.3106 0.6747 0.8374; neighbours 2 Fe at 1.99–2.01 Å, 2 Eu at 2.51 Å, 2 Ba at 3.07 Å
O ×1 at 0.2859 0.2898 0.6350; neighbours 2 Fe at 1.94–2.06 Å, 2 Eu at 2.48 Å, 2 Ba at 2.93–2.95 Å
O ×1 at 0.3073 0.8753 0.4427; neighbours 2 Fe at 1.99 Å, 2 Eu at 2.44–2.53 Å, 2 Ba at 3.01–3.07 Å
O ×1 at 0.3105 0.4762 0.2370; neighbours 2 Fe at 1.99–2.01 Å, 2 Eu at 2.44–2.52 Å, 2 Ba at 3.05–3.10 Å
O ×1 at 0.2886 0.0837 0.0477; neighbours 2 Fe at 1.96–2.02 Å, 2 Eu at 2.46 Å, 2 Ba at 2.90–2.94 Å
O ×1 at 0.6891 0.5229 0.7613; neighbours 2 Fe at 2.00 Å, 2 Eu at 2.51–2.53 Å, 2 Ba at 3.07–3.09 Å
O ×1 at 0.7139 0.1183 0.5499; neighbours 2 Fe at 1.95–2.06 Å, 2 Eu at 2.47 Å, 2 Ba at 2.89–2.93 Å
O ×1 at 0.6888 0.7232 0.3663; neighbours 2 Fe at 1.99 Å, 2 Eu at 2.43–2.51 Å, 2 Ba at 3.04–3.11 Å
O ×1 at 0.6921 0.3244 0.1598; neighbours 2 Fe at 1.99–2.01 Å, 2 Eu at 2.45–2.52 Å, 2 Ba at 3.05–3.07 Å
O ×1 at 0.7119 0.9135 0.9636; neighbours 2 Fe at 1.96–2.02 Å, 2 Eu at 2.46–2.48 Å, 2 Ba at 2.92–2.94 Å
O ×1 at 0.3084 0.5744 0.5373; neighbours 2 Fe at 1.98–2.00 Å, 2 Eu at 2.45–2.53 Å, 2 Ba at 3.08 Å
O ×1 at 0.3122 0.1780 0.3393; neighbours 2 Fe at 1.97–2.00 Å, 2 Eu at 2.49 Å, 2 Ba at 3.06 Å
O ×1 at 0.3101 0.7750 0.1364; neighbours 2 Fe at 1.96–2.03 Å, 2 Eu at 2.43–2.49 Å, 2 Ba at 3.05–3.09 Å
O ×1 at 0.2909 0.3921 0.9463; neighbours 2 Fe at 1.94–2.06 Å, 2 Eu at 2.45–2.48 Å, 2 Ba at 2.92–2.96 Å
O ×1 at 0.2864 0.9769 0.7402; neighbours 2 Fe at 1.95–2.06 Å, 2 Eu at 2.48 Å, 2 Ba at 2.91 Å
O ×1 at 0.6886 0.4226 0.4614; neighbours 2 Fe at 1.98–2.00 Å, 2 Eu at 2.44–2.52 Å, 2 Ba at 3.09–3.11 Å
O ×1 at 0.6884 0.0285 0.2649; neighbours 2 Fe at 1.98–2.01 Å, 2 Eu at 2.49–2.51 Å, 2 Ba at 3.03–3.08 Å
O ×1 at 0.6926 0.6220 0.0600; neighbours 2 Fe at 1.96–2.03 Å, 2 Eu at 2.45–2.51 Å, 2 Ba at 3.02–3.07 Å
O ×1 at 0.7125 0.2223 0.8612; neighbours 2 Fe at 1.94–2.06 Å, 2 Eu at 2.47–2.49 Å, 2 Ba at 2.94 Å
O ×1 at 0.7112 0.8060 0.6551; neighbours 2 Fe at 1.95–2.06 Å, 2 Eu at 2.47 Å, 2 Ba at 2.93 Å
O ×1 at 0.0015 0.8935 0.6979; neighbours 2 Fe at 1.91–1.95 Å, 4 Ba at 2.74–2.82 Å
O ×1 at 0.9992 0.4968 0.4927; neighbours 2 Fe at 1.92 Å, 4 Ba at 2.73–2.87 Å
O ×1 at 0.9999 0.1013 0.2987; neighbours 2 Fe at 1.90–2.04 Å, 4 Ba at 2.76 Å
O ×1 at 0.0007 0.7029 0.1062; neighbours 2 Fe at 1.90–2.04 Å, 4 Ba at 2.72–2.82 Å
O ×1 at 0.9988 0.3055 0.9007; neighbours 2 Fe at 1.91–1.95 Å, 4 Ba at 2.74–2.82 Å
O ×1 at 0.5002 0.1011 0.7939; neighbours 2 Fe at 1.85 Å, 4 Eu at 2.59–2.71 Å
Volume 585.6 Å³ per formula unit, formation energy -2.497 eV/atom

XeF3
Space group P2_1/c (No. 14), 16 atoms in the conventional cell
Cell: a = 6.376 Å, b = 7.244 Å, c = 6.184 Å, β = 92.49 °
Xe ×2 at 0.5000 0.5000 0.0000; neighbours 2 F at 2.00 Å
Xe ×2 at 0.0000 0.5000 0.5000; neighbours 4 F at 1.95 Å
F ×4 at 0.3261 0.1877 0.3368; neighbours 1 Xe at 2.00 Å
F ×4 at 0.7202 0.1008 0.0320; neighbours 1 Xe at 1.95 Å
F ×4 at 0.9937 0.4100 0.2030; neighbours 1 Xe at 1.95 Å
Volume 71.3 Å³ per formula unit, formation energy -0.537 eV/atom

Na2HfSnSiP2O12
Space group P1 (No. 1), 114 atoms in the conventional cell
Cell: a = 8.816 Å, b = 8.823 Å, c = 22.223 Å, α = 89.94 °, β = 89.83 °, γ = 60.20 °
Na: neighbours 6 to 8 O at 2.32–3.02 Å
Hf: neighbours 6 O at 1.95–2.17 Å
Si: neighbours 4 O at 1.60–1.63 Å
Sn: neighbours 6 O at 1.93–2.11 Å
P: neighbours 4 O at 1.51–1.54 Å
O: neighbours 0 to 1 P at 1.51–1.54 Å, 0 to 1 Sn at 1.93–2.11 Å, 0 to 2 Na at 2.32–3.02 Å, 0 to 1 Si at 1.60–1.63 Å, 0 to 1 Hf at 1.95–2.17 Å
Volume 250.0 Å³ per formula unit, formation energy -2.776 eV/atom

NdPdSi
Space group Pnma (No. 62), 36 atoms in the conventional cell
Cell: a = 21.484 Å, b = 4.384 Å, c = 7.460 Å
Nd ×4 at 0.3330 0.7500 0.7072; neighbours 6 Pd at 2.98–3.12 Å, 6 Si at 3.13–3.28 Å, 8 Nd at 3.64–4.93 Å
Nd ×4 at 0.1665 0.7500 0.7988; neighbours 6 Si at 2.99–3.14 Å, 6 Pd at 3.15–3.23 Å, 8 Nd at 3.60–4.93 Å
Nd ×4 at 0.0018 0.7500 0.7095; neighbours 6 Pd at 2.93–3.17 Å, 6 Si at 3.05–3.26 Å, 8 Nd at 3.60–4.86 Å
Si ×4 at 0.0686 0.7500 0.0910; neighbours 4 Pd at 2.52–2.85 Å, 6 Nd at 3.03–3.19 Å
Si ×4 at 0.2726 0.7500 0.0885; neighbours 3 Pd at 2.54–2.59 Å, 1 Si at 2.61 Å, 6 Nd at 3.00–3.28 Å
Si ×4 at 0.3940 0.7500 0.0883; neighbours 3 Pd at 2.53–2.62 Å, 1 Si at 2.61 Å, 6 Nd at 2.99–3.26 Å
Pd ×4 at 0.2367 0.7500 0.4199; neighbours 3 Si at 2.54–2.59 Å, 6 Nd at 2.98–3.20 Å, 1 Pd at 3.05 Å
Pd ×4 at 0.4360 0.7500 0.4180; neighbours 4 Si at 2.55–2.85 Å, 6 Nd at 3.00–3.23 Å
Pd ×4 at 0.0947 0.7500 0.4210; neighbours 3 Si at 2.52 Å, 6 Nd at 2.93–3.21 Å, 1 Pd at 3.05 Å
Volume 58.6 Å³ per formula unit, formation energy -0.994 eV/atom

Crystal structures of Yb3Re (±3 kJ/mol)

a) P6_3/mmc, 92.9 Å³ per formula unit, energy above the lowest 0.0 kJ/mol; a = 6.545 Å, c = 5.007 Å
   Yb (0.176, 0.352, 0.250): 4 Re at 3.07–3.27 Å, 12 Yb at 3.09–4.45 Å
   Re (0.333, 0.667, 0.750): 12 Yb at 3.07–3.27 Å

b) Fm-3m, 90.9 Å³ per formula unit, energy above the lowest 6.2 kJ/mol; a = 7.136 Å
   Yb (0.250, 0.750, 0.750): 10 Yb at 3.09–3.57 Å, 4 Re at 3.09 Å
   Yb (0.000, 0.500, 0.000): 8 Yb at 3.09 Å, 6 Re at 3.57 Å
   Re (0.000, 0.500, 0.500): 14 Yb at 3.09–3.57 Å